Ag3Sb polymorphs (computed, from a machine-learned potential, ±7 meV/atom)

1) Pmm2, 75.7 Å³ per formula unit, energy above the lowest 76 meV/atom
   Ag: 8 Ag at 2.88–3.19 Å, 4 Sb at 2.97 Å
   Ag: 10 Ag at 2.91–3.19 Å, 2 Sb at 2.92 Å
   Ag: 8 Ag at 2.88–3.19 Å, 4 Sb at 2.97–3.02 Å
   Sb: 10 Ag at 2.92–3.02 Å, 2 Sb at 3.19 Å
2) Pmmn, 74.7 Å³ per formula unit, energy above the lowest 0 meV/atom
   Ag: 8 Ag at 2.94–3.06 Å, 4 Sb at 2.98 Å
   Ag: 8 Ag at 2.91–3.06 Å, 4 Sb at 2.95–3.06 Å
   Sb: 12 Ag at 2.95–3.06 Å
3) P-6m2, 77.1 Å³ per formula unit, energy above the lowest 139 meV/atom
   Ag: 12 Ag at 2.84–3.08 Å
   Ag: 9 Ag at 2.84–3.08 Å, 3 Sb at 3.06 Å
   Sb: 6 Ag at 3.06 Å, 6 Sb at 3.08 Å